## Crystal structures (computed, machine-learned potential, ±0.03 eV/atom)

### Na3YI6
Space group Fm-3m (No. 225), 40 atoms in the conventional cell
Cell: a = 11.994 Å
Na ×8 at 0.2500 0.7500 0.2500
Na ×4 at 0.0000 0.0000 0.5000; neighbours 6 I at 3.03 Å
Y ×4 at 0.0000 0.5000 0.5000; neighbours 6 I at 2.97 Å
I ×24 at 0.2476 0.0000 0.0000; neighbours 1 Y at 2.97 Å, 1 Na at 3.03 Å
Volume 431.4 Å³ per formula unit, formation energy -1.356 eV/atom

---

### NbI3
Space group P-62m (No. 189), 8 atoms in the conventional cell
Cell: a = 7.100 Å, c = 6.349 Å
Nb ×2 at 0.0000 0.0000 0.7872; neighbours 1 Nb at 2.70 Å, 6 I at 2.79–2.88 Å
I ×3 at 0.6859 0.0000 0.5000; neighbours 2 Nb at 2.88 Å
I ×3 at 0.0000 0.3431 0.0000; neighbours 2 Nb at 2.79 Å
Volume 138.6 Å³ per formula unit, formation energy -0.573 eV/atom

---

### Nb6I11
Space group Pccn (No. 56), 68 atoms in the conventional cell
Cell: a = 11.162 Å, b = 15.892 Å, c = 13.337 Å
Nb ×8 at 0.1070 0.6064 0.0344; neighbours 3 Nb at 2.74–2.80 Å, 5 I at 2.82–2.88 Å
Nb ×8 at 0.1182 0.4576 0.9304; neighbours 4 Nb at 2.74–2.77 Å, 5 I at 2.87–3.01 Å
Nb ×8 at 0.9201 0.5468 0.8650; neighbours 3 Nb at 2.76–2.80 Å, 5 I at 2.82–2.92 Å
I ×8 at 0.1539 0.6147 0.8236; neighbours 3 Nb at 2.86–2.90 Å
I ×8 at 0.0226 0.6049 0.2339; neighbours 3 Nb at 2.82–2.87 Å
I ×8 at 0.9058 0.7047 0.9707; neighbours 3 Nb at 2.86–2.91 Å
I ×8 at 0.3081 0.5024 0.0667; neighbours 3 Nb at 2.82–2.88 Å
I ×8 at 0.8227 0.6218 0.6825; neighbours 2 Nb at 2.92–3.01 Å
I ×4 at 0.2500 0.7500 0.0879; neighbours 2 Nb at 2.88 Å
Volume 591.5 Å³ per formula unit, formation energy -0.550 eV/atom

---

### NbI4
Space group Cmc2_1 (No. 36), 40 atoms in the conventional cell
Cell: a = 7.656 Å, b = 13.125 Å, c = 13.853 Å
Nb ×8 at 0.7867 0.1243 0.8769; neighbours 6 I at 2.70–2.91 Å
I ×8 at 0.2452 0.9900 0.5376; neighbours 1 Nb at 2.70 Å
I ×4 at 0.5000 0.2442 0.9543; neighbours 2 Nb at 2.91 Å
I ×4 at 0.5000 0.9953 0.2991; neighbours 2 Nb at 2.91 Å
I ×4 at 0.5000 0.7636 0.9661; neighbours 2 Nb at 2.75 Å
I ×8 at 0.7565 0.7612 0.2162; neighbours 1 Nb at 2.70 Å
I ×4 at 0.5000 0.5153 0.2880; neighbours 2 Nb at 2.75 Å
Volume 174.0 Å³ per formula unit, formation energy -0.547 eV/atom

---

### NbI5
Space group P-1 (No. 2), 12 atoms in the conventional cell
Cell: a = 6.894 Å, b = 7.526 Å, c = 10.209 Å, α = 109.18 °, β = 90.84 °, γ = 116.16 °
Nb ×2 at 0.1086 0.2250 0.2256; neighbours 6 I at 2.64–2.93 Å
I ×2 at 0.8707 0.3892 0.1494; neighbours 1 Nb at 2.68 Å
I ×2 at 0.7487 0.8089 0.0465; neighbours 2 Nb at 2.93 Å
I ×2 at 0.3194 0.0025 0.2491; neighbours 1 Nb at 2.71 Å
I ×2 at 0.4679 0.5962 0.3392; neighbours 1 Nb at 2.64 Å
I ×2 at 0.9228 0.1890 0.4462; neighbours 1 Nb at 2.64 Å
Volume 220.5 Å³ per formula unit, formation energy -0.478 eV/atom

---

### Nb6I11
Space group P-1 (No. 2), 68 atoms in the conventional cell
Cell: a = 11.193 Å, b = 13.441 Å, c = 15.574 Å, α = 90.57 °, β = 91.39 °, γ = 90.83 °
Nb ×2 at 0.6091 0.4695 0.6104; neighbours 3 Nb at 2.75–2.80 Å, 5 I at 2.82–2.89 Å
Nb ×2 at 0.1013 0.0337 0.3905; neighbours 3 Nb at 2.75–2.79 Å, 5 I at 2.82–2.88 Å
Nb ×2 at 0.0890 0.5218 0.0901; neighbours 4 Nb at 2.72–2.79 Å, 5 I at 2.86–2.97 Å
Nb ×2 at 0.6132 0.9640 0.8972; neighbours 3 Nb at 2.74–2.79 Å, 5 I at 2.82–2.88 Å
Nb ×2 at 0.6169 0.5685 0.4572; neighbours 4 Nb at 2.75–2.76 Å, 5 I at 2.88–3.00 Å
Nb ×2 at 0.1201 0.9321 0.5422; neighbours 4 Nb at 2.75–2.77 Å, 5 I at 2.87–3.02 Å
Nb ×2 at 0.1461 0.4244 0.9421; neighbours 3 Nb at 2.73–2.83 Å, 5 I at 2.79–2.93 Å
Nb ×2 at 0.6162 0.0711 0.0481; neighbours 4 Nb at 2.74–2.76 Å, 5 I at 2.87–3.02 Å
Nb ×2 at 0.4218 0.6350 0.5451; neighbours 3 Nb at 2.76–2.80 Å, 5 I at 2.81–2.92 Å
Nb ×2 at 0.9181 0.8650 0.4532; neighbours 3 Nb at 2.76–2.79 Å, 5 I at 2.82–2.90 Å
Nb ×2 at 0.9173 0.3728 0.0581; neighbours 3 Nb at 2.72–2.83 Å, 5 I at 2.81–2.92 Å
Nb ×2 at 0.4252 0.1319 0.9472; neighbours 3 Nb at 2.76–2.79 Å, 5 I at 2.82–2.91 Å
I ×2 at 0.6564 0.6792 0.6168; neighbours 3 Nb at 2.86–2.91 Å
I ×2 at 0.1485 0.8242 0.3815; neighbours 3 Nb at 2.88–2.91 Å
I ×2 at 0.1571 0.3178 0.1026; neighbours 3 Nb at 2.86–2.89 Å
I ×2 at 0.6614 0.1729 0.8881; neighbours 3 Nb at 2.86–2.91 Å
I ×2 at 0.5241 0.2711 0.6106; neighbours 3 Nb at 2.82–2.88 Å
I ×2 at 0.0178 0.2313 0.3926; neighbours 3 Nb at 2.82–2.87 Å
I ×2 at 0.0230 0.7304 0.0984; neighbours 3 Nb at 2.85–2.91 Å
I ×2 at 0.5265 0.7657 0.8960; neighbours 3 Nb at 2.82–2.87 Å
I ×2 at 0.4092 0.5347 0.7077; neighbours 3 Nb at 2.87–2.91 Å
I ×2 at 0.8959 0.9670 0.2924; neighbours 3 Nb at 2.86–2.91 Å
I ×2 at 0.9095 0.4787 0.2141; neighbours 3 Nb at 2.81–2.88 Å
I ×2 at 0.4194 0.0227 0.7871; neighbours 3 Nb at 2.86–2.91 Å
I ×2 at 0.8072 0.4355 0.5059; neighbours 3 Nb at 2.81–2.89 Å
I ×2 at 0.3072 0.0687 0.4951; neighbours 3 Nb at 2.82–2.88 Å
I ×2 at 0.3100 0.5682 0.0028; neighbours 3 Nb at 2.79–2.91 Å
I ×2 at 0.8062 0.9359 0.0139; neighbours 3 Nb at 2.82–2.87 Å
I ×2 at 0.3280 0.8188 0.6172; neighbours 2 Nb at 2.92–3.02 Å
I ×2 at 0.8195 0.6813 0.3795; neighbours 2 Nb at 2.90–3.00 Å
I ×2 at 0.8179 0.1913 0.1319; neighbours 2 Nb at 2.92–3.02 Å
I ×2 at 0.3387 0.3111 0.8645; neighbours 2 Nb at 2.91–2.93 Å
I ×2 at 0.7559 0.4211 0.7592; neighbours 2 Nb at 2.89–2.97 Å
I ×2 at 0.2304 0.0874 0.2400; neighbours 2 Nb at 2.88 Å
Volume 585.4 Å³ per formula unit, formation energy -0.551 eV/atom

---

### Nb3I8
Space group R-3m (No. 166), 66 atoms in the conventional cell
Cell: a = 7.575 Å, c = 41.728 Å
Nb ×18 at 0.7981 0.2019 0.7485; neighbours 6 I at 2.74–3.02 Å
I ×18 at 0.8339 0.1661 0.8729; neighbours 2 Nb at 2.75 Å
I ×18 at 0.6738 0.8369 0.9547; neighbours 2 Nb at 2.90 Å
I ×6 at 0.6667 0.3333 0.6975; neighbours 3 Nb at 2.74 Å
I ×6 at 0.0000 0.0000 0.7834; neighbours 3 Nb at 3.02 Å
Volume 345.6 Å³ per formula unit, formation energy -0.646 eV/atom

---

### NbIO2
Space group Pnma (No. 62), 16 atoms in the conventional cell
Cell: a = 20.690 Å, b = 3.750 Å, c = 3.936 Å
Nb ×4 at 0.4332 0.2500 0.0559; neighbours 5 O at 1.77–2.17 Å, 2 I at 2.94 Å
I ×4 at 0.1757 0.2500 0.4984; neighbours 2 Nb at 2.94 Å
O ×4 at 0.9273 0.2500 0.9949; neighbours 2 Nb at 1.77–2.17 Å
O ×4 at 0.9675 0.7500 0.5045; neighbours 3 Nb at 2.02–2.06 Å
Volume 76.3 Å³ per formula unit, formation energy -2.163 eV/atom

## CsI with iodides of the 3d metals (±0.07 eV)

element,reaction,reaction energy per formula unit formed (eV),change in volume (%)
Mn,MnI2 + 3 CsI = Cs3MnI5,−0.19,10.5
Co,CoI2 + 3 CsI = Cs3CoI5,−0.34,11.7
Zn,ZnI2 + 3 CsI = Cs3ZnI5,−0.34,7.5